Crystal structures (calculated, from a machine-learned potential, ±5 kJ/mol per atom)

### Mg14YCr
Space group Amm2 (No. 38), 32 atoms in the conventional cell
Cell: a = 10.255 Å, b = 6.340 Å, c = 11.261 Å
Y ×2; neighbours 2 Cr at 3.17 Å, 10 Mg at 3.19–3.25 Å
Mg ×2; neighbours 12 Mg at 3.12–3.25 Å
Mg ×2; neighbours 12 Mg at 3.16–3.26 Å
Mg ×4; neighbours 8 Mg at 3.07–3.27 Å, 2 Cr at 3.08–3.38 Å, 2 Y at 3.22–3.25 Å
Mg ×4; neighbours 12 Mg at 3.11–3.30 Å
Mg ×8; neighbours 10 Mg at 3.11–3.30 Å, 1 Cr at 3.14 Å, 1 Y at 3.19 Å
Mg ×4; neighbours 11 Mg at 3.11–3.25 Å, 1 Y at 3.19 Å
Mg ×4; neighbours 1 Cr at 3.03 Å, 11 Mg at 3.12–3.30 Å
Cr ×2; neighbours 10 Mg at 3.03–3.38 Å, 2 Y at 3.17 Å
Volume 366.1 Å³ per formula unit, formation energy 93 kJ/mol

---

### Mg6YCr
Space group Amm2 (No. 38), 16 atoms in the conventional cell
Cell: a = 5.058 Å, b = 6.384 Å, c = 11.423 Å
Y ×2; neighbours 2 Cr at 3.10 Å, 10 Mg at 3.18–3.36 Å
Mg ×4; neighbours 8 Mg at 3.07–3.41 Å, 2 Cr at 3.13 Å, 2 Y at 3.18–3.36 Å
Mg ×2; neighbours 10 Mg at 3.14–3.41 Å, 2 Y at 3.20 Å
Mg ×4; neighbours 8 Mg at 3.07–3.27 Å, 2 Cr at 3.15–3.39 Å, 2 Y at 3.22 Å
Mg ×2; neighbours 10 Mg at 3.15–3.27 Å, 2 Cr at 3.19 Å
Cr ×2; neighbours 2 Y at 3.10 Å, 10 Mg at 3.13–3.39 Å
Volume 184.4 Å³ per formula unit, formation energy 98 kJ/mol